# Crystal structure (computed, from a machine-learned potential, ±1.2 kcal/mol per atom)

### VOs2Al
Space group Fm-3m (No. 225), 16 atoms in the conventional cell
Cell: a = 5.991 Å
Al ×4 at 0.0000 0.0000 0.0000
V ×4 at 0.0000 0.5000 0.0000
Os ×8 at 0.7500 0.7500 0.2500
Volume 53.8 Å³ per formula unit, formation energy −42 kcal/mol

* * *

# Crystal structures

### Al3P
Space group C2/c (No. 15), 16 atoms in the conventional cell
Cell: a = 5.141 Å, b = 10.089 Å, c = 5.089 Å, β = 94.77 °
Al ×8 at 0.7310 0.0428 0.1446; neighbours 1 P at 2.47 Å, 8 Al at 2.69–2.99 Å
Al ×4 at 0.5000 0.3002 0.2500; neighbours 4 P at 2.58–2.64 Å, 6 Al at 2.84–2.99 Å
P ×4 at 0.5000 0.2578 0.7500; neighbours 6 Al at 2.47–2.64 Å
Volume 65.8 Å³ per formula unit, formation energy -7 kcal/mol

---

### AlP2
Space group P1 (No. 1), 24 atoms in the conventional cell
Cell: a = 7.978 Å, b = 8.344 Å, c = 8.611 Å, α = 113.57 °, β = 113.34 °, γ = 94.84 °
Al ×1 at 0.5721 0.5187 0.8090; neighbours 4 P at 2.28–2.45 Å
Al ×1 at 0.2477 0.0688 0.3101; neighbours 5 P at 2.41–2.73 Å
Al ×1 at 0.9338 0.6970 0.2652; neighbours 4 P at 2.35–2.42 Å
Al ×1 at 0.2200 0.8344 0.7555; neighbours 6 P at 2.39–2.67 Å
Al ×1 at 0.3402 0.4542 0.1828; neighbours 5 P at 2.31–2.51 Å
Al ×1 at 0.7439 0.9253 0.6635; neighbours 5 P at 2.40–2.59 Å
Al ×1 at 0.0790 0.3192 0.7573; neighbours 5 P at 2.38–2.63 Å
Al ×1 at 0.7912 0.2148 0.2558; neighbours 5 P at 2.32–2.78 Å
P ×1 at 0.3808 0.5453 0.9762; neighbours 1 P at 2.20 Å, 3 Al at 2.31–2.45 Å
P ×1 at 0.0141 0.0265 0.9854; neighbours 2 P at 2.21–2.25 Å, 2 Al at 2.48–2.53 Å
P ×1 at 0.9986 0.4551 0.0440; neighbours 1 P at 2.16 Å, 3 Al at 2.42–2.63 Å
P ×1 at 0.5631 0.9374 0.0192; neighbours 2 P at 2.17–2.22 Å, 2 Al at 2.32–2.55 Å
P ×1 at 0.5792 0.2828 0.5307; neighbours 2 P at 2.17–2.26 Å, 2 Al at 2.44–2.51 Å
P ×1 at 0.8710 0.6894 0.5155; neighbours 1 P at 2.23 Å, 3 Al at 2.42–2.52 Å
P ×1 at 0.4168 0.7257 0.4703; neighbours 2 P at 2.17–2.23 Å, 2 Al at 2.39–2.44 Å
P ×1 at 0.1208 0.3060 0.4699; neighbours 1 P at 2.23 Å, 3 Al at 2.36–2.59 Å
P ×1 at 0.7832 0.7985 0.0411; neighbours 1 P at 2.17 Å, 2 Al at 2.28–2.35 Å
P ×1 at 0.3301 0.8147 0.0532; neighbours 2 P at 2.20–2.22 Å, 2 Al at 2.44–2.73 Å
P ×1 at 0.2172 0.1457 0.9188; neighbours 1 P at 2.21 Å, 3 Al at 2.42 Å
P ×1 at 0.8192 0.2056 0.9828; neighbours 2 P at 2.16–2.25 Å, 2 Al at 2.42–2.59 Å
P ×1 at 0.3203 0.5818 0.6026; neighbours 2 P at 2.23 Å, 2 Al at 2.36–2.39 Å
P ×1 at 0.2410 0.9107 0.4896; neighbours 1 P at 2.17 Å, 3 Al at 2.38–2.67 Å
P ×1 at 0.6454 0.4290 0.3815; neighbours 2 P at 2.23–2.26 Å, 2 Al at 2.35–2.44 Å
P ×1 at 0.7711 0.1136 0.5198; neighbours 1 P at 2.17 Å, 3 Al at 2.38–2.78 Å
Volume 57.7 Å³ per formula unit, formation energy -14 kcal/mol

---

### Pd4AlP
Space group Pm (No. 6), 18 atoms in the conventional cell
Cell: a = 6.562 Å, b = 3.386 Å, c = 11.320 Å, β = 90.08 °
Al ×1 at 0.5018 0.0000 0.8335; neighbours 9 Pd at 2.48–2.65 Å
Al ×1 at 0.4995 0.0000 0.1655; neighbours 9 Pd at 2.46–2.67 Å
Al ×1 at 0.0004 0.0000 0.6678; neighbours 9 Pd at 2.47–2.69 Å
P ×1 at 0.0019 0.5000 0.9996; neighbours 9 Pd at 2.37–2.63 Å
P ×1 at 0.4961 0.5000 0.5004; neighbours 9 Pd at 2.37–2.64 Å
P ×1 at 0.9966 0.0000 0.3335; neighbours 9 Pd at 2.39–2.64 Å
Pd ×1 at 0.7452 0.0000 0.0022; neighbours 2 P at 2.39 Å, 2 Al at 2.46–2.49 Å, 10 Pd at 2.86–3.39 Å
Pd ×1 at 0.2353 0.0000 0.4946; neighbours 3 P at 2.40 Å, 1 Al at 2.50 Å, 10 Pd at 2.78–3.39 Å
Pd ×1 at 0.6336 0.0000 0.3698; neighbours 3 P at 2.42 Å, 1 Al at 2.47 Å, 10 Pd at 2.79–3.39 Å
Pd ×1 at 0.1297 0.0000 0.8732; neighbours 2 P at 2.37 Å, 2 Al at 2.47 Å, 10 Pd at 2.83–3.39 Å
Pd ×1 at 0.1247 0.0000 0.1358; neighbours 3 P at 2.39–2.43 Å, 1 Al at 2.48 Å, 10 Pd at 2.79–3.39 Å
Pd ×1 at 0.6299 0.0000 0.6253; neighbours 2 P at 2.37 Å, 2 Al at 2.48–2.50 Å, 10 Pd at 2.84–3.39 Å
Pd ×1 at 0.8978 0.5000 0.4932; neighbours 3 P at 2.56–2.64 Å, 2 Al at 2.69 Å, 10 Pd at 2.79–3.41 Å
Pd ×1 at 0.3942 0.5000 0.0019; neighbours 1 P at 2.57 Å, 4 Al at 2.60–2.65 Å, 9 Pd at 2.83–3.47 Å
Pd ×1 at 0.8080 0.5000 0.2023; neighbours 3 P at 2.57–2.63 Å, 2 Al at 2.67 Å, 10 Pd at 2.79–3.43 Å
Pd ×1 at 0.3032 0.5000 0.6963; neighbours 1 P at 2.56 Å, 4 Al at 2.63 Å, 8 Pd at 2.85–3.39 Å
Pd ×1 at 0.3005 0.5000 0.3039; neighbours 3 P at 2.57–2.64 Å, 2 Al at 2.65 Å, 11 Pd at 2.78–3.47 Å
Pd ×1 at 0.8015 0.5000 0.8012; neighbours 1 P at 2.60 Å, 4 Al at 2.62 Å, 8 Pd at 2.84–3.39 Å
Volume 83.8 Å³ per formula unit, formation energy -98 kcal/mol